Crystal structures (calculated, from a machine-learned potential, ±1.2 kcal/mol per atom)

SmTl
Space group P4/mmm (No. 123), 2 atoms in the conventional cell
Cell: a = 3.499 Å, c = 4.425 Å
Sm ×1 at 0.5000 0.5000 0.0000
Tl ×1 at 0.0000 0.0000 0.5000
Volume 54.2 Å³ per formula unit, formation energy -27 kcal/mol

YNb2NO5
Space group P1 (No. 1), 36 atoms in the conventional cell
Cell: a = 5.232 Å, b = 5.597 Å, c = 14.806 Å, α = 89.85 °, β = 89.98 °, γ = 89.97 °
Y ×1 at 0.2478 0.7336 0.0015
Y ×1 at 0.7486 0.2620 0.0007
Y ×1 at 0.7550 0.7694 0.5001
Y ×1 at 0.2530 0.2413 0.5010
Nb ×1 at 0.6775 0.8202 0.1676
Nb ×1 at 0.1748 0.1871 0.1713
Nb ×1 at 0.1768 0.6772 0.3402
Nb ×1 at 0.6976 0.3096 0.3326
Nb ×1 at 0.3151 0.6853 0.6654
Nb ×1 at 0.8148 0.3039 0.6716
Nb ×1 at 0.8099 0.8165 0.8343
Nb ×1 at 0.3267 0.1940 0.8357
N ×1 at 0.8579 0.1268 0.2397
N ×1 at 0.9697 0.4444 0.4062
N ×1 at 0.6528 0.1240 0.7593
N ×1 at 0.4176 0.4182 0.9127
O ×1 at 0.0798 0.4117 0.0866
O ×1 at 0.5835 0.5873 0.0867
O ×1 at 0.9577 0.9372 0.0889
O ×1 at 0.4577 0.0596 0.0902
O ×1 at 0.3481 0.8674 0.2370
O ×1 at 0.3589 0.3748 0.2583
O ×1 at 0.8528 0.6347 0.2560
O ×1 at 0.4692 0.5713 0.4089
O ×1 at 0.0834 0.9212 0.4152
O ×1 at 0.5766 0.0874 0.4152
O ×1 at 0.4210 0.9150 0.5862
O ×1 at 0.9230 0.0882 0.5840
O ×1 at 0.0442 0.5702 0.5893
O ×1 at 0.5374 0.4411 0.5919
O ×1 at 0.6484 0.6293 0.7389
O ×1 at 0.1470 0.3685 0.7360
O ×1 at 0.1364 0.8517 0.7572
O ×1 at 0.5337 0.9320 0.9112
O ×1 at 0.0307 0.0520 0.9077
O ×1 at 0.9147 0.5859 0.9143
Volume 108.4 Å³ per formula unit, formation energy -596 kcal/mol

MgCoMnO4
Space group Pm (No. 6), 7 atoms in the conventional cell
Cell: a = 5.169 Å, b = 2.910 Å, c = 5.510 Å, β = 109.60 °
Mg ×1 at 0.8525 0.5000 0.0526
Mn ×1 at 0.0246 0.5000 0.5379
Co ×1 at 0.4909 0.0000 0.4751
O ×1 at 0.2198 0.0000 0.7203
O ×1 at 0.7505 0.5000 0.6914
O ×1 at 0.2273 0.5000 0.3086
O ×1 at 0.7970 0.0000 0.2891
Volume 78.1 Å³ per formula unit, formation energy -300 kcal/mol

K4Cu8Te11
Space group C2/m (No. 12), 92 atoms in the conventional cell
Cell: a = 23.877 Å, b = 6.768 Å, c = 18.366 Å, β = 124.26 °
K ×4 at 0.2507 0.0000 0.4134
K ×4 at 0.1465 0.0000 0.0254
K ×4 at 0.1250 0.5000 0.1682
K ×4 at 0.9365 0.5000 0.2789
Cu ×8 at 0.6291 0.3076 0.6176
Cu ×8 at 0.9203 0.8074 0.5573
Cu ×8 at 0.7041 0.6922 0.8865
Cu ×8 at 0.0079 0.7961 0.8368
Te ×4 at 0.6909 0.5000 0.5575
Te ×4 at 0.0436 0.0000 0.0927
Te ×8 at 0.7296 0.7936 0.7743
Te ×4 at 0.8023 0.5000 0.0323
Te ×4 at 0.9287 0.5000 0.0576
Te ×8 at 0.9055 0.7056 0.6814
Te ×4 at 0.5653 0.0000 0.5185
Te ×4 at 0.9104 0.0000 0.1910
Te ×4 at 0.9627 0.0000 0.3712
Volume 613.2 Å³ per formula unit, formation energy -247 kcal/mol

MnC4BrO4
Space group P2_1/c (No. 14), 80 atoms in the conventional cell
Cell: a = 9.401 Å, b = 11.428 Å, c = 12.540 Å, β = 108.98 °
Mn ×4 at 0.1810 0.1272 0.7179
Mn ×4 at 0.6016 0.3781 0.3215
C ×4 at 0.8132 0.7240 0.6588
C ×4 at 0.0362 0.4618 0.2428
C ×4 at 0.2586 0.9736 0.0847
C ×4 at 0.8147 0.9696 0.4013
C ×4 at 0.3978 0.7828 0.0561
C ×4 at 0.0412 0.2797 0.1220
C ×4 at 0.7476 0.2898 0.2987
C ×4 at 0.5937 0.4709 0.1955
Br ×4 at 0.3876 0.4957 0.3467
Br ×4 at 0.6062 0.7552 0.3075
O ×4 at 0.0487 0.7225 0.4393
O ×4 at 0.1871 0.2175 0.4143
O ×4 at 0.1568 0.7353 0.2144
O ×4 at 0.6075 0.2238 0.5179
O ×4 at 0.5913 0.9752 0.6189
O ×4 at 0.8151 0.0294 0.4739
O ×4 at 0.1687 0.4676 0.5257
O ×4 at 0.9423 0.9833 0.7577
Volume 159.3 Å³ per formula unit, formation energy -194 kcal/mol

Ca2SnS4
Space group P222_1 (No. 17), 28 atoms in the conventional cell
Cell: a = 8.522 Å, b = 8.534 Å, c = 9.070 Å
Ca ×2 at 0.0000 0.2625 0.7500
Ca ×2 at 0.2629 0.0000 0.5000
Ca ×4 at 0.2397 0.2399 0.1258
Sn ×2 at 0.5000 0.2529 0.7500
Sn ×2 at 0.2534 0.5000 0.5000
S ×4 at 0.2703 0.0677 0.7991
S ×4 at 0.0679 0.7298 0.5494
S ×4 at 0.2740 0.4575 0.7711
S ×4 at 0.4583 0.7259 0.5215
Volume 164.9 Å³ per formula unit, formation energy -246 kcal/mol